# Crystal structure (computed, ±0.03 eV per atom)

### LiSrAl2B2O7
Space group C2 (No. 5), 26 atoms in the conventional cell
Cell: a = 8.457 Å, b = 4.826 Å, c = 8.273 Å, β = 105.82 °
Sr ×2 at 0.5000 0.4880 0.0000; neighbours 10 O at 2.56–3.14 Å
Li ×2 at 0.5000 0.4807 0.5000; neighbours 3 O at 1.88–2.14 Å
Al ×4 at 0.4362 0.9786 0.2944; neighbours 4 O at 1.72–1.79 Å
B ×4 at 0.2552 0.0057 0.7893; neighbours 3 O at 1.36–1.39 Å
O ×4 at 0.0870 0.4173 0.1842; neighbours 1 B at 1.36 Å, 1 Al at 1.78 Å, 2 Sr at 2.56–3.14 Å
O ×4 at 0.3807 0.3324 0.2529; neighbours 1 B at 1.39 Å, 1 Al at 1.78 Å, 1 Li at 2.14 Å, 1 Sr at 2.67 Å
O ×4 at 0.2744 0.7737 0.1648; neighbours 1 B at 1.39 Å, 1 Al at 1.79 Å, 2 Sr at 2.57–2.97 Å
O ×2 at 0.5000 0.8702 0.5000; neighbours 2 Al at 1.72 Å, 1 Li at 1.88 Å
Volume 162.4 Å³ per formula unit, formation energy -37.44 eV per formula unit

* * *

# Crystal structures (±0.05 eV per atom)

LuAlB4
Space group Pbam (No. 55), 24 atoms in the conventional cell
Cell: a = 5.883 Å, b = 11.395 Å, c = 3.478 Å
Lu ×4 at 0.8704 0.1506 0.0000; neighbours 14 B at 2.58–2.72 Å, 4 Al at 2.96–3.07 Å, 5 Lu at 3.48–3.75 Å
Al ×4 at 0.8614 0.4100 0.0000; neighbours 10 B at 2.25–2.35 Å, 1 Al at 2.62 Å, 4 Lu at 2.96–3.07 Å
B ×4 at 0.5256 0.1934 0.5000; neighbours 3 B at 1.73–1.87 Å, 2 Al at 2.31 Å, 4 Lu at 2.65–2.72 Å
B ×4 at 0.6147 0.0475 0.5000; neighbours 3 B at 1.73 Å, 4 Al at 2.34 Å, 2 Lu at 2.58 Å
B ×4 at 0.7913 0.8126 0.5000; neighbours 3 B at 1.73–1.87 Å, 2 Al at 2.25 Å, 4 Lu at 2.68–2.71 Å
B ×4 at 0.8675 0.9692 0.5000; neighbours 3 B at 1.71–1.84 Å, 2 Al at 2.30 Å, 4 Lu at 2.70 Å
Volume 58.3 Å³ per formula unit, formation energy −3.24 eV per formula unit

Mg14AlB
Space group Pm (No. 6), 16 atoms in the conventional cell
Cell: a = 5.958 Å, b = 8.922 Å, c = 6.865 Å, β = 106.79 °
Mg ×1 at 0.1588 0.5000 0.9536; neighbours 9 Mg at 2.92–3.25 Å, 1 Al at 3.11 Å
Mg ×1 at 0.1412 0.0000 0.7254; neighbours 1 B at 2.54 Å, 11 Mg at 3.00–3.52 Å
Mg ×1 at 0.5234 0.5000 0.3534; neighbours 8 Mg at 2.97–3.21 Å, 2 Al at 2.98 Å
Mg ×1 at 0.4810 0.0000 0.4300; neighbours 1 B at 2.56 Å, 10 Mg at 2.95–3.43 Å
Mg ×1 at 0.6740 0.5000 0.9670; neighbours 1 Al at 2.89 Å, 9 Mg at 2.92–3.32 Å
Mg ×1 at 0.7237 0.0000 0.8873; neighbours 1 B at 2.51 Å, 9 Mg at 3.00–3.32 Å
Mg ×2 at 0.3955 0.2039 0.0771; neighbours 1 B at 2.38 Å, 9 Mg at 2.95–3.32 Å
Mg ×2 at 0.3500 0.3005 0.6389; neighbours 1 Al at 2.91 Å, 9 Mg at 2.97–3.25 Å
Mg ×2 at 0.9672 0.1842 0.2522; neighbours 1 B at 2.38 Å, 1 Al at 2.91 Å, 8 Mg at 3.00–3.52 Å
Mg ×2 at 0.8501 0.2878 0.6460; neighbours 9 Mg at 2.97–3.43 Å, 1 Al at 3.12 Å
Al ×1 at 0.0252 0.5000 0.3592; neighbours 10 Mg at 2.89–3.12 Å
B ×1 at 0.1464 0.0000 0.0965; neighbours 7 Mg at 2.38–2.56 Å
Volume 349.4 Å³ per formula unit, formation energy 2.16 eV per formula unit

Mg6AlB
Space group Amm2 (No. 38), 16 atoms in the conventional cell
Cell: a = 3.955 Å, b = 8.434 Å, c = 9.367 Å
Mg ×4 at 0.5000 0.7524 0.1398; neighbours 1 B at 2.44 Å, 8 Mg at 2.89–3.18 Å, 2 Al at 3.13–3.18 Å
Mg ×4 at 0.0000 0.6785 0.8824; neighbours 2 B at 2.68 Å, 9 Mg at 2.94–3.47 Å
Mg ×2 at 0.0000 0.5000 0.1759; neighbours 2 Al at 2.83 Å, 8 Mg at 2.92–3.33 Å
Mg ×2 at 0.0000 0.5000 0.6132; neighbours 2 B at 2.49 Å, 2 Al at 2.87 Å, 8 Mg at 2.89–3.47 Å
Al ×2 at 0.5000 0.5000 0.3914; neighbours 8 Mg at 2.83–3.18 Å
B ×2 at 0.5000 0.5000 0.7755; neighbours 8 Mg at 2.44–2.68 Å
Volume 156.2 Å³ per formula unit, formation energy 1.96 eV per formula unit